Crystal structures of LiZn4Sn4O8 (computed, from a machine-learned potential, ±3 kcal/mol)

A) Cm, 253.8 Å³ per formula unit, relative energy 1.9 kcal/mol; a = 16.513 Å, b = 3.317 Å, c = 11.937 Å, β = 129.1 °
   Li: 1 O at 1.90 Å
   Zn: 4 O at 1.93–2.11 Å
   Sn: 2 to 3 O at 2.04–2.18 Å
   O: 0 to 4 Zn at 1.93–2.11 Å, 0 to 2 Sn at 2.04–2.18 Å, 0 to 1 Li at 1.90 Å
B) C2/m, 257.1 Å³ per formula unit, relative energy 0.0 kcal/mol; a = 17.957 Å, b = 3.310 Å, c = 10.224 Å, β = 122.2 °
   Li: 2 O at 1.84 Å
   Zn: 4 O at 1.95–2.04 Å
   Sn: 3 O at 2.08–2.19 Å
   O: 1 to 3 Zn at 1.95–2.04 Å, 1 to 2 Sn at 2.08–2.19 Å, 0 to 1 Li at 1.84 Å
C) P1, 248.8 Å³ per formula unit, relative energy 20.7 kcal/mol; a = 3.320 Å, b = 7.727 Å, c = 9.858 Å, α = 89.8 °, β = 82.1 °, γ = 83.4 °
   Li: 2 O at 1.86–1.89 Å
   Zn: 4 O at 1.94–2.08 Å
   Sn: 2 to 4 O at 2.06–2.55 Å
   O: 0 to 2 Li at 1.86–1.89 Å, 1 to 3 Zn at 1.94–2.08 Å, 1 to 2 Sn at 2.06–2.55 Å

---

Crystal structures of LiZnLuFeO4 (±1.2 kcal/mol)

1) Cm, 98.3 Å³ per formula unit, relative energy 0.0 kcal/mol; a = 5.717 Å, b = 3.282 Å, c = 10.735 Å, β = 102.4 °
   Li (0.321, 0.500, 0.480): 4 O at 1.83–2.42 Å
   Lu (0.535, 0.500, 0.995): 6 O at 2.16–2.25 Å
   Zn (0.585, 0.000, 0.704): 4 O at 1.97–2.02 Å
   Fe (0.428, 0.000, 0.289): 4 O at 1.92–2.16 Å
   O (0.654, 0.500, 0.373): 3 Fe at 1.97–2.16 Å, 3 Li at 2.11–2.42 Å
   O (0.397, 0.500, 0.654): 1 Li at 1.83 Å, 3 Zn at 1.97 Å
   O (0.663, 0.000, 0.897): 1 Zn at 2.02 Å, 3 Lu at 2.16 Å
   O (0.416, 0.000, 0.108): 1 Fe at 1.92 Å, 3 Lu at 2.23–2.25 Å

2) Cm, 94.2 Å³ per formula unit, relative energy 1.1 kcal/mol; a = 5.611 Å, b = 3.296 Å, c = 10.274 Å, β = 97.5 °
   Li (0.910, 0.500, 0.221): 6 O at 2.23–2.34 Å
   Lu (0.512, 0.500, 0.978): 6 O at 2.19–2.22 Å
   Zn (0.300, 0.500, 0.420): 4 O at 1.96–2.01 Å
   Fe (0.694, 0.500, 0.678): 4 O at 1.98–2.01 Å
   O (0.346, 0.500, 0.612): 1 Zn at 1.96 Å, 3 Fe at 1.98–2.01 Å
   O (0.620, 0.500, 0.350): 3 Zn at 2.01 Å, 3 Li at 2.23–2.34 Å
   O (0.205, 0.500, 0.093): 3 Lu at 2.21 Å, 3 Li at 2.25–2.32 Å
   O (0.823, 0.500, 0.868): 1 Fe at 2.00 Å, 3 Lu at 2.19 Å

---

Crystal structures of LiZnNbO4 (±5 kJ/mol)

A) P4_122, 76.6 Å³ per formula unit, relative energy 0.0 kJ/mol; a = 6.058 Å, c = 8.352 Å
   Li (0.500, 0.718, 0.500): 6 O at 2.00–2.27 Å
   Nb (0.000, 0.714, 0.500): 6 O at 1.86–2.15 Å
   Zn (0.759, 0.759, 0.875): 4 O at 1.96 Å
   O (0.763, 0.482, 0.997): 1 Nb at 1.86 Å, 1 Zn at 1.96 Å, 2 Li at 2.00–2.13 Å
   O (0.766, 0.019, 0.016): 1 Zn at 1.97 Å, 2 Nb at 1.98–2.15 Å, 1 Li at 2.27 Å

B) P4_322, 76.6 Å³ per formula unit, relative energy 0.0 kJ/mol; a = 6.058 Å, c = 8.353 Å
   Li (0.718, 0.500, 0.250): 6 O at 2.00–2.27 Å
   Nb (0.286, 0.000, 0.750): 6 O at 1.86–2.15 Å
   Zn (0.759, 0.759, 0.625): 4 O at 1.96 Å
   O (0.766, 0.019, 0.484): 1 Zn at 1.97 Å, 2 Nb at 1.98–2.15 Å, 1 Li at 2.27 Å
   O (0.518, 0.237, 0.247): 1 Nb at 1.86 Å, 1 Zn at 1.96 Å, 2 Li at 2.00–2.13 Å